Reactions of solids, 0 K (computed)

3 LiI + 2 CsI → Cs2Li3I5   0 ± 1.7 kcal/mol
2 BeF2 + TlF → TlBe2F5   -6 ± 1.3 kcal/mol
PCl3 + ICl3 → PICl6   -20 ± 1.3 kcal/mol
ZrF4 + PbF2 → PbZrF6   -7 ± 1.3 kcal/mol
7 HfO2 + 2 CaO → Ca2Hf7O16   -19 ± 10 kcal/mol
3 ZrF4 + YF3 → YZr3F15   0 ± 3 kcal/mol
3 ThF4 + NaF → NaTh3F13   11 ± 3 kcal/mol
Ag2O + PdO → Ag2PdO2   0 ± 1.9 kcal/mol
BF3 + AgF → AgBF4   -23 ± 1 kcal/mol
4 CsF + 3 NiF2 → Cs4Ni3F10   -39 ± 3 kcal/mol

---

2 LiI + SrBr2 → 2 LiBr + SrI2   -0.03 ± 0.05 eV
2 Sc2Se3 + 3 ZrO2 → 2 Sc2O3 + 3 ZrSe2   0.35 ± 0.6 eV
3 ZnBr2 + La2Te3 → 3 ZnTe + 2 LaBr3   -2.88 ± 0.4 eV
ZnBr2 + CdO → ZnO + CdBr2   -0.83 ± 0.08 eV
4 ScN + 3 ZrBr4 → 4 ScBr3 + Zr3N4   -2.51 ± 0.8 eV
Cs2S + CaBr2 → 2 CsBr + CaS   -2.51 ± 0.14 eV

---

Median bond lengths in relaxed crystals

{"bond": "Mg–I", "neighbours": "6", "average length, median (Å)": "2.90", "average length, middle 80% (Å)": "2.88–2.96", "crystals": "7", "example": "MgLaI5"}